Ternary oxides from SrO and oxides of group 13 (calculated, machine-learned potential, ±3 kcal/mol)

| element | reaction | reaction energy per formula unit formed (kcal/mol) |
| --- | --- | --- |
| B | B2O3 + SrO -> SrB2O4 | -43 |
| Al | Al2O3 + SrO -> SrAl2O4 | -16 |
| Ga | Ga2O3 + SrO -> SrGa2O4 | -18 |
| In | In2O3 + SrO -> SrIn2O4 | -12 |
| Tl | Tl2O3 + SrO -> Tl2SrO4 | -14 |


Solid-state reactions, energies at 0 K

2 P2O5 + Tm2O3 → Tm2P4O13   -143 ± 7 kcal/mol
B2O3 + 2 MgO → Mg2B2O5   -23 ± 3 kcal/mol
ZrO2 + 7 CeO2 → Ce7ZrO16   12 ± 9 kcal/mol


Average voltages against Li, lowest structures at 0 K

composition without Li,step,Li per unit of it,voltage against Li metal (V),± (V)
Ca9CoP7O28,Ca9CoP7O28 to LiCa9CoP7O28,0 to 1,4.21,0.3
Ca9MnP7O28,Ca9MnP7O28 to LiCa9MnP7O28,0 to 1,3.44,0.3
CeW2O8,CeW2O8 to LiCeW2O8,0 to 1,3.78,0.14
CoCrO4,CoCrO4 to LiCoCrO4,0 to 1,3.67,0.13
CoCrO4,LiCoCrO4 to Li2CoCrO4,1 to 2,3.57,0.13


Ternary oxides from Lu2O3 and oxides of group 13 (±0.3 eV)

- B: reaction 5 B2O3 + 3 Lu2O3 ⟶ 2 Lu3B5O12, reaction energy per formula unit formed -2.51 eV
- Al: reaction 5 Al2O3 + 3 Lu2O3 ⟶ 2 Lu3Al5O12, reaction energy per formula unit formed -0.89 eV
- Ga: reaction 5 Ga2O3 + 3 Lu2O3 ⟶ 2 Lu3Ga5O12, reaction energy per formula unit formed -1.01 eV


Ternary oxides from HgO and oxides of the pnictogens (±14 kJ/mol)

element: P, As, Sb
reaction: P2O5 + HgO -> HgP2O6, As2O5 + HgO -> HgAs2O6, Sb2O5 + HgO -> HgSb2O6
reaction energy per formula unit formed (kJ/mol): −145, −111, −91


Ternary oxides from Fe2O3 and oxides of the alkali metals (±30 kJ/mol)

element  reaction                    energy per formula unit of product (kJ/mol)  change in volume (%)
Li       4 Li2O + Fe2O3 -> Li8Fe2O7  -46                                          12.1
Na       4 Na2O + Fe2O3 -> Na8Fe2O7  -267                                         4.7
Rb       4 Rb2O + Fe2O3 -> Rb8Fe2O7  -412                                         2.5
Cs       4 Cs2O + Fe2O3 -> Cs8Fe2O7  -369                                         -5.2